Crystal structures of Mg6GaSb (calculated, from a machine-learned potential, ±5 kJ/mol)

A) Amm2, 174.8 Å³ per formula unit, relative energy 6.2 kJ/mol; a = 5.096 Å, b = 6.376 Å, c = 10.758 Å
   Mg (0.500, 0.749, 0.085): 2 Ga at 3.10–3.16 Å, 2 Sb at 3.12 Å, 8 Mg at 3.13–3.20 Å
   Mg (0.000, 0.758, 0.916): 8 Mg at 3.08–3.29 Å, 2 Ga at 3.11 Å, 2 Sb at 3.16 Å
   Mg (0.000, 0.500, 0.168): 10 Mg at 3.08–3.19 Å, 2 Ga at 3.10 Å
   Mg (0.000, 0.500, 0.665): 10 Mg at 3.09–3.19 Å, 2 Sb at 3.13 Å
   Ga (0.500, 0.500, 0.332): 10 Mg at 3.10–3.16 Å, 2 Sb at 3.19 Å
   Sb (0.500, 0.500, 0.834): 10 Mg at 3.12–3.16 Å, 2 Ga at 3.19 Å

B) Amm2, 174.7 Å³ per formula unit, relative energy 0.0 kJ/mol; a = 5.217 Å, b = 6.094 Å, c = 10.992 Å
   Mg (0.500, 0.252, 0.090): 1 Ga at 2.95 Å, 8 Mg at 3.02–3.31 Å, 2 Sb at 3.09 Å
   Mg (0.500, 0.000, 0.334): 2 Ga at 3.06 Å, 10 Mg at 3.09–3.21 Å
   Mg (0.000, 0.744, 0.405): 8 Mg at 2.98–3.31 Å, 2 Ga at 3.04 Å, 2 Sb at 3.11–3.18 Å
   Mg (0.000, 0.000, 0.164): 2 Sb at 3.05 Å, 10 Mg at 3.08–3.21 Å
   Ga (0.500, 0.500, 0.361): 8 Mg at 2.95–3.06 Å
   Sb (0.000, 0.500, 0.150): 10 Mg at 3.05–3.18 Å


Crystal structures of Mg6HfBO7 (±10 kJ/mol)

a) P4mm, 169.1 Å³ per formula unit, relative energy 168.3 kJ/mol
   Hf: 5 O at 2.10–2.97 Å
   Mg: 3 to 6 O at 1.96–2.32 Å
   B: 1 O at 1.46 Å
   O: 0 to 1 B at 1.46 Å, 1 to 5 Mg at 1.96–2.32 Å, 0 to 2 Hf at 2.10–2.97 Å

b) Cm, 188.2 Å³ per formula unit, relative energy 31.9 kJ/mol
   Hf: 6 O at 1.92–2.23 Å
   Mg: 1 to 6 O at 1.99–2.33 Å
   B: 2 O at 1.41 Å
   O: 0 to 2 Hf at 1.92–2.23 Å, 2 to 6 Mg at 1.99–2.33 Å, 0 to 1 B at 1.41 Å

c) P1, 183.7 Å³ per formula unit, relative energy 0.0 kJ/mol
   Hf: 5 O at 2.01–2.07 Å
   Mg: 2 to 6 O at 2.02–2.46 Å
   B: 2 O at 1.38–1.42 Å
   O: 0 to 2 Hf at 2.01–2.07 Å, 2 to 5 Mg at 2.02–2.46 Å, 0 to 1 B at 1.38–1.42 Å

d) P4mm, 158.6 Å³ per formula unit, relative energy 87.6 kJ/mol
   Hf: 6 O at 2.13–2.16 Å
   Mg: 4 to 6 O at 1.94–2.44 Å, 0 to 2 B at 2.16–2.53 Å
   B: 5 Mg at 2.16–2.53 Å
   O: 2 to 6 Mg at 1.94–2.44 Å, 0 to 2 Hf at 2.13–2.16 Å


Crystal structures of Mg6HfBi (±1.2 kcal/mol)

A) Amm2, 181.0 Å³ per formula unit, energy above the lowest 0.5 kcal/mol; a = 5.257 Å, b = 6.141 Å, c = 11.216 Å
   Hf (0.500, 0.500, 0.170): 2 Bi at 3.07 Å, 10 Mg at 3.17–3.21 Å
   Mg (0.500, 0.253, 0.420): 8 Mg at 3.04–3.20 Å, 2 Hf at 3.18–3.21 Å, 2 Bi at 3.20 Å
   Mg (0.000, 0.739, 0.078): 8 Mg at 2.94–3.30 Å, 2 Hf at 3.18 Å, 2 Bi at 3.25 Å
   Mg (0.000, 0.000, 0.336): 10 Mg at 3.07–3.30 Å, 2 Bi at 3.22 Å
   Mg (0.000, 0.500, 0.329): 10 Mg at 3.07–3.22 Å, 2 Hf at 3.17 Å
   Bi (0.500, 0.000, 0.171): 2 Hf at 3.07 Å, 10 Mg at 3.20–3.25 Å
B) Amm2, 180.9 Å³ per formula unit, energy above the lowest 0.0 kcal/mol; a = 5.108 Å, b = 6.481 Å, c = 10.928 Å
   Hf (0.500, 0.500, 0.167): 10 Mg at 3.10–3.26 Å, 2 Bi at 3.12 Å
   Mg (0.000, 0.250, 0.083): 8 Mg at 3.11–3.24 Å, 2 Hf at 3.16 Å, 2 Bi at 3.16–3.19 Å
   Mg (0.000, 0.500, 0.832): 10 Mg at 3.13–3.19 Å, 2 Bi at 3.24 Å
   Mg (0.500, 0.263, 0.920): 8 Mg at 3.07–3.41 Å, 2 Hf at 3.10–3.26 Å, 2 Bi at 3.22 Å
   Mg (0.500, 0.500, 0.664): 10 Mg at 3.15–3.20 Å, 2 Hf at 3.24 Å
   Bi (0.000, 0.500, 0.331): 2 Hf at 3.12 Å, 10 Mg at 3.16–3.24 Å